# Relaxed crystal structure (calculated, ±0.7 kcal/mol per atom)

Li4Ni3O2F6
Space group P-1 (No. 2), 15 atoms in the conventional cell
Cell: a = 5.042 Å, b = 5.064 Å, c = 5.797 Å, α = 89.48 °, β = 72.78 °, γ = 80.02 °
Li ×2 at 0.9857 0.7294 0.6236
Li ×2 at 0.9907 0.7641 0.1369
Ni ×1 at 0.5000 0.0000 0.5000
Ni ×2 at 0.5029 0.5013 0.2599
O ×2 at 0.7319 0.6385 0.4414
F ×2 at 0.2403 0.8695 0.3240
F ×2 at 0.7758 0.1347 0.1923
F ×2 at 0.7524 0.5954 0.9344
Volume 139.1 Å³ per formula unit, formation energy -829 kcal/mol